## Crystal structures (calculated, machine-learned potential, ±0.03 eV/atom)

MoWTeS3
Space group P3m1 (No. 156), 12 atoms in the conventional cell
Cell: a = 3.230 Å, c = 33.901 Å
Te ×1; neighbours 3 Mo at 2.67 Å, 6 Te at 3.23 Å
Te ×1; neighbours 3 Mo at 2.67 Å, 6 Te at 3.23 Å
Mo ×1; neighbours 6 S at 2.42 Å
Mo ×1; neighbours 6 Te at 2.67 Å, 6 Mo at 3.23 Å
W ×1; neighbours 6 S at 2.42 Å
W ×1; neighbours 6 S at 2.42 Å
S ×1; neighbours 3 W at 2.42 Å
S ×1; neighbours 3 Mo at 2.42 Å
S ×1; neighbours 3 W at 2.42 Å
S ×1; neighbours 3 Mo at 2.42 Å
S ×1; neighbours 3 W at 2.42 Å
S ×1; neighbours 3 W at 2.42 Å
Volume 153.1 Å³ per formula unit, formation energy -0.689 eV/atom

---

MoW3Te2S6
Space group P3m1 (No. 156), 12 atoms in the conventional cell
Cell: a = 3.229 Å, c = 35.037 Å
Te ×1; neighbours 3 Mo at 2.67 Å, 6 Te at 3.23 Å
Te ×1; neighbours 3 Mo at 2.67 Å, 6 Te at 3.23 Å
Mo ×1; neighbours 6 Te at 2.67 Å, 6 Mo at 3.23 Å
W ×1; neighbours 6 S at 2.42 Å
W ×1; neighbours 6 S at 2.42 Å
W ×1; neighbours 6 S at 2.42 Å
S ×1; neighbours 3 W at 2.42 Å
S ×1; neighbours 3 W at 2.42 Å
S ×1; neighbours 3 W at 2.42 Å
S ×1; neighbours 3 W at 2.42 Å
S ×1; neighbours 3 W at 2.42 Å
S ×1; neighbours 3 W at 2.42 Å
Volume 316.4 Å³ per formula unit, formation energy -0.676 eV/atom

---

Mo2WTe4S2
Space group P3m1 (No. 156), 9 atoms in the conventional cell
Cell: a = 3.387 Å, c = 28.816 Å
Te ×1; neighbours 3 Mo at 2.69 Å
Te ×1; neighbours 3 W at 2.70 Å
Te ×1; neighbours 3 Mo at 2.69 Å
Te ×1; neighbours 3 W at 2.69 Å
Mo ×1; neighbours 6 Te at 2.69 Å, 6 Mo at 3.39 Å
Mo ×1; neighbours 6 S at 2.46 Å
W ×1; neighbours 6 Te at 2.69 Å, 6 W at 3.39 Å
S ×1; neighbours 3 Mo at 2.46 Å
S ×1; neighbours 3 Mo at 2.46 Å
Volume 286.4 Å³ per formula unit, formation energy -0.377 eV/atom

---

MoWTeS3
Space group P3m1 (No. 156), 12 atoms in the conventional cell
Cell: a = 3.236 Å, c = 34.831 Å
Te ×1; neighbours 3 W at 2.68 Å, 6 Te at 3.24 Å
Te ×1; neighbours 3 W at 2.68 Å, 6 Te at 3.24 Å
Mo ×1; neighbours 6 S at 2.42 Å
Mo ×1; neighbours 6 S at 2.42 Å
W ×1; neighbours 6 Te at 2.68 Å, 6 W at 3.24 Å
W ×1; neighbours 6 S at 2.42 Å
S ×1; neighbours 3 W at 2.42 Å
S ×1; neighbours 3 Mo at 2.42 Å
S ×1; neighbours 3 Mo at 2.42 Å
S ×1; neighbours 3 Mo at 2.42 Å
S ×1; neighbours 3 Mo at 2.42 Å
S ×1; neighbours 3 W at 2.42 Å
Volume 157.9 Å³ per formula unit, formation energy -0.655 eV/atom

---

MoW3Te6S2
Space group P3m1 (No. 156), 12 atoms in the conventional cell
Cell: a = 3.409 Å, c = 37.153 Å
Te ×1; neighbours 3 W at 2.70 Å
Te ×1; neighbours 3 W at 2.70 Å
Te ×1; neighbours 3 Mo at 2.70 Å
Te ×1; neighbours 3 Mo at 2.70 Å
Te ×1; neighbours 3 W at 2.70 Å
Te ×1; neighbours 3 W at 2.70 Å
Mo ×1; neighbours 6 Te at 2.70 Å, 6 Mo at 3.41 Å
W ×1; neighbours 6 S at 2.47 Å
W ×1; neighbours 6 Te at 2.70 Å, 6 W at 3.41 Å
W ×1; neighbours 6 Te at 2.70 Å, 6 W at 3.41 Å
S ×1; neighbours 3 W at 2.47 Å
S ×1; neighbours 3 W at 2.47 Å
Volume 373.9 Å³ per formula unit, formation energy -0.292 eV/atom

---

MoWTe2S2
Space group P3m1 (No. 156), 12 atoms in the conventional cell
Cell: a = 3.319 Å, c = 35.654 Å
Te ×1; neighbours 3 W at 2.69 Å
Te ×1; neighbours 3 Mo at 2.68 Å
Te ×1; neighbours 3 Mo at 2.68 Å
Te ×1; neighbours 3 W at 2.69 Å
Mo ×1; neighbours 6 S at 2.44 Å
Mo ×1; neighbours 6 Te at 2.68 Å, 6 Mo at 3.32 Å
W ×1; neighbours 6 S at 2.44 Å
W ×1; neighbours 6 Te at 2.69 Å, 6 W at 3.32 Å
S ×1; neighbours 3 W at 2.44 Å
S ×1; neighbours 3 Mo at 2.44 Å
S ×1; neighbours 3 Mo at 2.44 Å
S ×1; neighbours 3 W at 2.44 Å
Volume 170.0 Å³ per formula unit, formation energy -0.477 eV/atom

* * *

## Crystal structure (±3 kJ/mol per atom)

### MoWTe2S2
Space group P3m1 (No. 156), 12 atoms in the conventional cell
Cell: a = 3.319 Å, c = 35.540 Å
Te ×1 at 0.0000 0.0000 0.7154; neighbours 3 Mo at 2.68 Å
Te ×1 at 0.3333 0.6667 0.4072; neighbours 3 W at 2.69 Å
Te ×1 at 0.3333 0.6667 0.5134; neighbours 3 W at 2.69 Å
Te ×1 at 0.0000 0.0000 0.6098; neighbours 3 Mo at 2.68 Å
Mo ×1 at 0.0000 0.0000 0.1054; neighbours 6 S at 2.44 Å
Mo ×1 at 0.3333 0.6667 0.6627; neighbours 6 Te at 2.68 Å, 6 Mo at 3.32 Å
W ×1 at 0.0000 0.0000 0.4603; neighbours 6 Te at 2.69 Å, 6 W at 3.32 Å
W ×1 at 0.3333 0.6667 0.2745; neighbours 6 S at 2.44 Å
S ×1 at 0.0000 0.0000 0.3172; neighbours 3 W at 2.44 Å
S ×1 at 0.3333 0.6667 0.0629; neighbours 3 Mo at 2.44 Å
S ×1 at 0.3333 0.6667 0.1480; neighbours 3 Mo at 2.44 Å
S ×1 at 0.0000 0.0000 0.2319; neighbours 3 W at 2.44 Å
Volume 169.5 Å³ per formula unit, formation energy -276 kJ/mol